## Relaxed crystal structure (computed, from a machine-learned potential, ±3 kJ/mol per atom)

K2HgBiF6
Space group Fm-3m (No. 225), 40 atoms in the conventional cell
Cell: a = 9.362 Å
K ×8 at 0.2500 0.2500 0.2500; neighbours 12 F at 3.31 Å
Hg ×4 at 0.0000 0.0000 0.0000; neighbours 6 F at 2.45 Å
Bi ×4 at 0.5000 0.0000 0.0000; neighbours 6 F at 2.23 Å
F ×24 at 0.7384 0.0000 0.0000; neighbours 1 Bi at 2.23 Å, 1 Hg at 2.45 Å, 4 K at 3.31 Å
Volume 205.1 Å³ per formula unit, formation energy -2058 kJ/mol